# Relaxed crystal structure (calculated, machine-learned potential, ±0.7 kcal/mol per atom)

CdCl2
Space group P-4m2 (No. 115), 3 atoms in the conventional cell
Cell: a = 4.034 Å, c = 5.077 Å
Cd ×1 at 0.0000 0.0000 0.0000; neighbours 4 Cl at 2.47 Å
Cl ×2 at 0.5000 0.0000 0.7202; neighbours 2 Cd at 2.47 Å
Volume 82.6 Å³ per formula unit, formation energy -88 kcal/mol